# Relaxed crystal structures (calculated, from a machine-learned potential, ±0.03 eV/atom)

Fe5OF11
Space group P1 (No. 1), 17 atoms in the conventional cell
Cell: a = 5.192 Å, b = 5.519 Å, c = 9.166 Å, α = 73.28 °, β = 74.56 °, γ = 64.05 °
Fe ×1 at 0.0385 0.5883 0.3284; neighbours 1 O at 1.85 Å, 5 F at 1.87–2.08 Å
Fe ×1 at 0.5130 0.8354 0.1596; neighbours 6 F at 1.99–2.23 Å
Fe ×1 at 0.9790 0.3448 0.6608; neighbours 1 O at 1.90 Å, 5 F at 1.93–2.04 Å
Fe ×1 at 0.4759 0.1953 0.8449; neighbours 6 F at 1.88–2.12 Å
Fe ×1 at 0.7462 0.1147 0.4352; neighbours 1 O at 1.93 Å, 5 F at 2.05–2.19 Å
O ×1 at 0.9641 0.2992 0.4659; neighbours 3 Fe at 1.85–1.93 Å
F ×1 at 0.0899 0.9487 0.2482; neighbours 3 Fe at 2.00–2.19 Å
F ×1 at 0.0039 0.6980 0.5338; neighbours 3 Fe at 2.00–2.16 Å
F ×1 at 0.0695 0.3909 0.8409; neighbours 2 Fe at 1.91–1.94 Å
F ×1 at 0.5659 0.5135 0.7283; neighbours 2 Fe at 1.93–1.95 Å
F ×1 at 0.5071 0.2106 0.0417; neighbours 2 Fe at 1.88–2.03 Å
F ×1 at 0.6226 0.8721 0.3591; neighbours 3 Fe at 2.04–2.14 Å
F ×1 at 0.4206 0.1645 0.6312; neighbours 3 Fe at 2.04–2.12 Å
F ×1 at 0.4531 0.8537 0.9467; neighbours 2 Fe at 1.89–2.02 Å
F ×1 at 0.4571 0.4529 0.3017; neighbours 3 Fe at 1.93–2.23 Å
F ×1 at 0.9332 0.5967 0.1461; neighbours 2 Fe at 1.87–1.99 Å
F ×1 at 0.8932 0.0262 0.7720; neighbours 2 Fe at 1.93–1.96 Å
Volume 223.2 Å³ per formula unit, formation energy -2.354 eV/atom

FeOF
Space group Pm (No. 6), 54 atoms in the conventional cell
Cell: a = 13.809 Å, b = 3.031 Å, c = 13.843 Å, β = 90.05 °
Fe ×1 at 0.0080 0.5000 0.0174; neighbours 3 O at 1.88 Å, 3 F at 2.06–2.12 Å
Fe ×1 at 0.9885 0.5000 0.3293; neighbours 3 O at 1.86–1.90 Å, 3 F at 2.07–2.09 Å
Fe ×1 at 0.9874 0.5000 0.6518; neighbours 4 O at 1.89–2.01 Å, 2 F at 2.17 Å
Fe ×1 at 0.8469 0.0000 0.1627; neighbours 3 O at 1.87–1.91 Å, 3 F at 2.06–2.13 Å
Fe ×1 at 0.8398 0.0000 0.4860; neighbours 4 O at 1.88–1.97 Å, 2 F at 2.23 Å
Fe ×1 at 0.8512 0.0000 0.8259; neighbours 2 O at 1.84 Å, 4 F at 1.94–2.14 Å
Fe ×1 at 0.6568 0.5000 0.9934; neighbours 2 O at 1.89 Å, 4 F at 1.96–2.06 Å
Fe ×1 at 0.6652 0.5000 0.3417; neighbours 5 O at 1.96–2.00 Å, 1 F at 2.15 Å
Fe ×1 at 0.6606 0.5000 0.6706; neighbours 1 O at 1.84 Å, 5 F at 1.93–2.02 Å
Fe ×1 at 0.4992 0.0000 0.4849; neighbours 3 O at 1.86 Å, 3 F at 2.13–2.15 Å
Fe ×1 at 0.4985 0.0000 0.1888; neighbours 3 O at 1.83–1.90 Å, 3 F at 2.15–2.18 Å
Fe ×1 at 0.5102 0.0000 0.8294; neighbours 3 O at 1.91–1.93 Å, 3 F at 2.01–2.06 Å
Fe ×1 at 0.3217 0.5000 0.9986; neighbours 3 O at 1.89–1.91 Å, 3 F at 2.10 Å
Fe ×1 at 0.3412 0.5000 0.3388; neighbours 3 O at 1.89 Å, 3 F at 2.05–2.08 Å
Fe ×1 at 0.3187 0.5000 0.6609; neighbours 3 O at 1.88 Å, 3 F at 2.05–2.14 Å
Fe ×1 at 0.1744 0.0000 0.1574; neighbours 3 O at 1.89 Å, 3 F at 2.01–2.09 Å
Fe ×1 at 0.1593 0.0000 0.5135; neighbours 3 O at 1.89–1.91 Å, 3 F at 2.06–2.10 Å
Fe ×1 at 0.1782 0.0000 0.8286; neighbours 3 O at 1.89–1.92 Å, 3 F at 2.05–2.12 Å
O ×1 at 0.9377 0.0000 0.2635; neighbours 3 Fe at 1.87–1.90 Å
O ×1 at 0.9241 0.0000 0.6005; neighbours 3 Fe at 1.89–1.97 Å
O ×1 at 0.8959 0.5000 0.0939; neighbours 3 Fe at 1.88–1.91 Å
O ×1 at 0.9034 0.5000 0.4336; neighbours 3 Fe at 1.86–1.90 Å
O ×1 at 0.9001 0.5000 0.7683; neighbours 3 Fe at 1.84–2.01 Å
O ×1 at 0.7344 0.0000 0.4001; neighbours 3 Fe at 1.88–1.96 Å
O ×1 at 0.6029 0.0000 0.2703; neighbours 3 Fe at 1.83–2.00 Å
O ×1 at 0.6015 0.0000 0.9330; neighbours 3 Fe at 1.89–1.91 Å
O ×1 at 0.5644 0.5000 0.4408; neighbours 3 Fe at 1.87–1.96 Å
O ×1 at 0.5672 0.5000 0.7651; neighbours 3 Fe at 1.84–1.93 Å
O ×1 at 0.4280 0.5000 0.2333; neighbours 3 Fe at 1.89 Å
O ×1 at 0.3906 0.0000 0.4049; neighbours 3 Fe at 1.86–1.90 Å
O ×1 at 0.2708 0.0000 0.5956; neighbours 3 Fe at 1.88–1.91 Å
O ×1 at 0.2669 0.0000 0.9353; neighbours 3 Fe at 1.91 Å
O ×1 at 0.2402 0.5000 0.1078; neighbours 3 Fe at 1.89 Å
O ×1 at 0.2316 0.5000 0.7662; neighbours 3 Fe at 1.89 Å
O ×1 at 0.0974 0.5000 0.5663; neighbours 3 Fe at 1.89–1.93 Å
O ×1 at 0.0703 0.0000 0.0685; neighbours 3 Fe at 1.88 Å
F ×1 at 0.9390 0.0000 0.9356; neighbours 3 Fe at 1.94–2.12 Å
F ×1 at 0.7684 0.5000 0.2254; neighbours 3 Fe at 2.06–2.15 Å
F ×1 at 0.7594 0.5000 0.5723; neighbours 3 Fe at 1.93–2.23 Å
F ×1 at 0.7707 0.5000 0.9002; neighbours 3 Fe at 2.04–2.14 Å
F ×1 at 0.7288 0.0000 0.0640; neighbours 3 Fe at 2.06–2.13 Å
F ×1 at 0.7319 0.0000 0.7358; neighbours 3 Fe at 2.02–2.07 Å
F ×1 at 0.6007 0.0000 0.6032; neighbours 3 Fe at 1.96–2.15 Å
F ×1 at 0.5657 0.5000 0.1017; neighbours 3 Fe at 1.96–2.15 Å
F ×1 at 0.4397 0.5000 0.5754; neighbours 3 Fe at 2.05–2.13 Å
F ×1 at 0.4350 0.5000 0.8966; neighbours 3 Fe at 2.06–2.11 Å
F ×1 at 0.4068 0.0000 0.0603; neighbours 3 Fe at 2.10–2.18 Å
F ×1 at 0.3999 0.0000 0.7340; neighbours 3 Fe at 2.01–2.14 Å
F ×1 at 0.2607 0.0000 0.2747; neighbours 3 Fe at 2.01–2.08 Å
F ×1 at 0.2253 0.5000 0.4313; neighbours 3 Fe at 2.05–2.10 Å
F ×1 at 0.1053 0.5000 0.2356; neighbours 3 Fe at 2.07–2.09 Å
F ×1 at 0.0968 0.5000 0.8979; neighbours 3 Fe at 2.06–2.12 Å
F ×1 at 0.0696 0.0000 0.3949; neighbours 3 Fe at 2.06–2.09 Å
F ×1 at 0.0628 0.0000 0.7348; neighbours 3 Fe at 2.05–2.17 Å
Volume 32.2 Å³ per formula unit, formation energy -2.081 eV/atom

Fe5O7F3
Space group Pc (No. 7), 30 atoms in the conventional cell
Cell: a = 4.565 Å, b = 4.564 Å, c = 15.453 Å, β = 106.94 °
Fe ×2 at 0.0067 0.2552 0.9997; neighbours 4 O at 1.88–2.00 Å, 2 F at 2.00–2.02 Å
Fe ×2 at 0.7597 0.2370 0.7934; neighbours 4 O at 1.88–1.97 Å, 2 F at 2.06–2.11 Å
Fe ×2 at 0.5783 0.2255 0.5999; neighbours 5 O at 1.83–1.86 Å, 1 F at 2.06 Å
Fe ×2 at 0.4481 0.2683 0.4070; neighbours 4 O at 1.87–1.96 Å, 2 F at 2.07–2.12 Å
Fe ×2 at 0.2120 0.2307 0.2002; neighbours 4 O at 1.87–2.01 Å, 2 F at 2.03–2.06 Å
O ×2 at 0.8771 0.0507 0.6936; neighbours 3 Fe at 1.86–1.98 Å
O ×2 at 0.7046 0.0532 0.5078; neighbours 3 Fe at 1.86–2.00 Å
O ×2 at 0.4927 0.0694 0.3019; neighbours 3 Fe at 1.87–1.92 Å
O ×2 at 0.2923 0.0585 0.0981; neighbours 3 Fe at 1.83–1.91 Å
O ×2 at 0.3163 0.5608 0.0060; neighbours 3 Fe at 1.86–1.97 Å
O ×2 at 0.7184 0.5706 0.4001; neighbours 3 Fe at 1.87–1.93 Å
O ×2 at 0.4888 0.5642 0.1919; neighbours 3 Fe at 1.86–2.01 Å
F ×2 at 0.1036 0.0369 0.8981; neighbours 3 Fe at 2.02–2.11 Å
F ×2 at 0.1024 0.5370 0.8005; neighbours 3 Fe at 2.06–2.12 Å
F ×2 at 0.8990 0.5461 0.6016; neighbours 3 Fe at 2.00–2.06 Å
Volume 154.0 Å³ per formula unit, formation energy -1.731 eV/atom

FeOF
Space group Pm (No. 6), 36 atoms in the conventional cell
Cell: a = 9.203 Å, b = 3.021 Å, c = 13.853 Å, β = 90.13 °
Fe ×1 at 0.0005 0.0000 0.0010; neighbours 4 O at 1.96 Å, 2 F at 2.04–2.07 Å
Fe ×1 at 0.0170 0.0000 0.3292; neighbours 3 O at 1.90 Å, 3 F at 2.04–2.10 Å
Fe ×1 at 0.0023 0.0000 0.6680; neighbours 2 O at 1.87–1.90 Å, 4 F at 2.00 Å
Fe ×1 at 0.2595 0.5000 0.1822; neighbours 3 O at 1.89 Å, 3 F at 2.06–2.07 Å
Fe ×1 at 0.2501 0.5000 0.4832; neighbours 3 O at 1.87–1.89 Å, 3 F at 2.10–2.13 Å
Fe ×1 at 0.2222 0.5000 0.8327; neighbours 3 O at 1.85–1.92 Å, 3 F at 2.09–2.14 Å
Fe ×1 at 0.4926 0.0000 0.3371; neighbours 3 O at 1.89–1.91 Å, 3 F at 2.07 Å
Fe ×1 at 0.5139 0.0000 0.9996; neighbours 3 O at 1.88 Å, 3 F at 2.08–2.10 Å
Fe ×1 at 0.5142 0.0000 0.6615; neighbours 3 O at 1.89–1.91 Å, 3 F at 2.05–2.10 Å
Fe ×1 at 0.7492 0.5000 0.1511; neighbours 3 O at 1.85–1.91 Å, 3 F at 2.11 Å
Fe ×1 at 0.7593 0.5000 0.5158; neighbours 3 O at 1.89–1.91 Å, 3 F at 2.07 Å
Fe ×1 at 0.7200 0.5000 0.8316; neighbours 3 O at 1.86–1.89 Å, 3 F at 2.08–2.13 Å
O ×1 at 0.0975 0.5000 0.2662; neighbours 3 Fe at 1.89 Å
O ×1 at 0.0960 0.5000 0.9363; neighbours 3 Fe at 1.85–1.96 Å
O ×1 at 0.1451 0.0000 0.7638; neighbours 3 Fe at 1.87–1.92 Å
O ×1 at 0.1492 0.0000 0.4354; neighbours 3 Fe at 1.89–1.91 Å
O ×1 at 0.3598 0.0000 0.2324; neighbours 3 Fe at 1.89 Å
O ×1 at 0.4133 0.5000 0.4028; neighbours 3 Fe at 1.87–1.91 Å
O ×1 at 0.5933 0.5000 0.9362; neighbours 3 Fe at 1.86–1.90 Å
O ×1 at 0.5928 0.5000 0.5959; neighbours 3 Fe at 1.89 Å
O ×1 at 0.6429 0.0000 0.1054; neighbours 3 Fe at 1.88–1.91 Å
O ×1 at 0.6477 0.0000 0.7651; neighbours 3 Fe at 1.89 Å
O ×1 at 0.8572 0.0000 0.5702; neighbours 3 Fe at 1.90 Å
O ×1 at 0.9035 0.5000 0.0652; neighbours 3 Fe at 1.85–1.97 Å
F ×1 at 0.1027 0.5000 0.6012; neighbours 3 Fe at 2.00–2.13 Å
F ×1 at 0.1599 0.0000 0.1036; neighbours 3 Fe at 2.04–2.07 Å
F ×1 at 0.3394 0.0000 0.5697; neighbours 3 Fe at 2.05–2.10 Å
F ×1 at 0.3471 0.0000 0.8964; neighbours 3 Fe at 2.09 Å
F ×1 at 0.3904 0.5000 0.0618; neighbours 3 Fe at 2.06–2.08 Å
F ×1 at 0.3962 0.5000 0.7311; neighbours 3 Fe at 2.10–2.14 Å
F ×1 at 0.6120 0.5000 0.2733; neighbours 3 Fe at 2.07–2.11 Å
F ×1 at 0.6649 0.0000 0.4329; neighbours 3 Fe at 2.07–2.08 Å
F ×1 at 0.8459 0.0000 0.2357; neighbours 3 Fe at 2.04–2.11 Å
F ×1 at 0.8442 0.0000 0.8936; neighbours 3 Fe at 2.07 Å
F ×1 at 0.8987 0.5000 0.3983; neighbours 3 Fe at 2.07–2.10 Å
F ×1 at 0.8995 0.5000 0.7345; neighbours 3 Fe at 2.01–2.13 Å
Volume 32.1 Å³ per formula unit, formation energy -2.092 eV/atom

Fe6O5F7
Space group P1 (No. 1), 18 atoms in the conventional cell
Cell: a = 4.620 Å, b = 5.557 Å, c = 7.694 Å, α = 85.65 °, β = 88.96 °, γ = 88.63 °
Fe ×1 at 0.5567 0.8259 0.6541; neighbours 3 O at 1.85–1.92 Å, 3 F at 2.10–2.16 Å
Fe ×1 at 0.5078 0.5175 0.0154; neighbours 3 O at 1.88–2.01 Å, 3 F at 2.00–2.14 Å
Fe ×1 at 0.4902 0.1672 0.3363; neighbours 2 O at 2.00–2.02 Å, 4 F at 2.07–2.11 Å
Fe ×1 at 0.9693 0.3352 0.6841; neighbours 2 O at 1.85–1.90 Å, 4 F at 2.00–2.07 Å
Fe ×1 at 0.9945 0.6658 0.3195; neighbours 3 O at 1.92–1.94 Å, 3 F at 2.03–2.15 Å
Fe ×1 at 0.9673 0.9787 0.9857; neighbours 2 O at 1.86 Å, 4 F at 1.95–2.13 Å
O ×1 at 0.7988 0.0401 0.7687; neighbours 3 Fe at 1.86–1.92 Å
O ×1 at 0.7999 0.7079 0.0985; neighbours 3 Fe at 1.86–1.93 Å
O ×1 at 0.6927 0.5368 0.7762; neighbours 3 Fe at 1.85–2.01 Å
O ×1 at 0.7072 0.8666 0.4298; neighbours 3 Fe at 1.85–2.02 Å
O ×1 at 0.3018 0.4695 0.2309; neighbours 3 Fe at 1.90–2.00 Å
F ×1 at 0.8150 0.3682 0.4427; neighbours 3 Fe at 2.00–2.11 Å
F ×1 at 0.7133 0.2098 0.0961; neighbours 3 Fe at 1.95–2.10 Å
F ×1 at 0.2915 0.1265 0.5815; neighbours 3 Fe at 2.05–2.10 Å
F ×1 at 0.2985 0.8012 0.8921; neighbours 3 Fe at 1.96–2.16 Å
F ×1 at 0.1943 0.9664 0.2142; neighbours 3 Fe at 2.03–2.07 Å
F ×1 at 0.1983 0.6240 0.5698; neighbours 3 Fe at 2.07–2.16 Å
F ×1 at 0.2027 0.2927 0.9045; neighbours 3 Fe at 2.02–2.14 Å
Volume 196.9 Å³ per formula unit, formation energy -2.119 eV/atom

Fe5O2F8
Space group P1 (No. 1), 30 atoms in the conventional cell
Cell: a = 4.708 Å, b = 7.790 Å, c = 9.921 Å, α = 71.15 °, β = 88.52 °, γ = 88.96 °
Fe ×1 at 0.5061 0.6962 0.9002; neighbours 2 O at 1.91 Å, 4 F at 2.00–2.09 Å
Fe ×1 at 0.4876 0.9088 0.3032; neighbours 1 O at 1.99 Å, 5 F at 2.00–2.18 Å
Fe ×1 at 0.5046 0.0925 0.6995; neighbours 2 O at 1.90–1.94 Å, 4 F at 1.99–2.07 Å
Fe ×1 at 0.4663 0.3129 0.1116; neighbours 2 O at 1.82–1.88 Å, 4 F at 1.99–2.24 Å
Fe ×1 at 0.4835 0.4889 0.5116; neighbours 1 O at 1.85 Å, 5 F at 1.96–2.08 Å
Fe ×1 at 0.0279 0.3934 0.7891; neighbours 1 O at 1.95 Å, 5 F at 2.07–2.10 Å
Fe ×1 at 0.9706 0.8026 0.6129; neighbours 1 O at 1.93 Å, 5 F at 2.06–2.12 Å
Fe ×1 at 0.0181 0.1952 0.3895; neighbours 1 O at 1.87 Å, 5 F at 2.04–2.13 Å
Fe ×1 at 0.0160 0.5995 0.1923; neighbours 1 O at 1.96 Å, 5 F at 2.06–2.13 Å
Fe ×1 at 0.9947 0.0062 0.0040; neighbours 6 F at 1.95–2.09 Å
O ×1 at 0.3219 0.3262 0.6733; neighbours 3 Fe at 1.85–1.95 Å
O ×1 at 0.3127 0.5491 0.0676; neighbours 3 Fe at 1.88–1.96 Å
O ×1 at 0.3072 0.1521 0.2709; neighbours 3 Fe at 1.82–1.99 Å
O ×1 at 0.6784 0.8613 0.7319; neighbours 3 Fe at 1.90–1.93 Å
F ×1 at 0.2204 0.2424 0.9758; neighbours 3 Fe at 2.01–2.08 Å
F ×1 at 0.2053 0.0372 0.5820; neighbours 3 Fe at 1.99–2.11 Å
F ×1 at 0.2038 0.4456 0.3833; neighbours 3 Fe at 1.96–2.13 Å
F ×1 at 0.2089 0.6384 0.7811; neighbours 3 Fe at 2.00–2.08 Å
F ×1 at 0.1949 0.8430 0.1853; neighbours 3 Fe at 2.01–2.07 Å
F ×1 at 0.2918 0.9396 0.8820; neighbours 3 Fe at 2.00–2.09 Å
F ×1 at 0.2955 0.7256 0.4920; neighbours 3 Fe at 1.99–2.14 Å
F ×1 at 0.7077 0.2550 0.5158; neighbours 3 Fe at 2.04–2.08 Å
F ×1 at 0.6899 0.6457 0.3303; neighbours 3 Fe at 2.05–2.18 Å
F ×1 at 0.6981 0.0829 0.1130; neighbours 3 Fe at 1.95–2.16 Å
F ×1 at 0.7142 0.4624 0.9148; neighbours 3 Fe at 2.02–2.24 Å
F ×1 at 0.7963 0.5547 0.6142; neighbours 3 Fe at 1.98–2.11 Å
F ×1 at 0.8014 0.9517 0.4197; neighbours 3 Fe at 2.00–2.10 Å
F ×1 at 0.7965 0.1583 0.8166; neighbours 3 Fe at 2.00–2.09 Å
F ×1 at 0.7843 0.7672 0.0221; neighbours 3 Fe at 2.01–2.09 Å
F ×1 at 0.7954 0.3654 0.2143; neighbours 3 Fe at 1.99–2.11 Å
Volume 172.1 Å³ per formula unit, formation energy -2.281 eV/atom